Crystal structure (calculated, ±0.03 eV/atom)

MgAs4P4O16
Space group P1 (No. 1), 25 atoms in the conventional cell
Cell: a = 5.008 Å, b = 8.035 Å, c = 8.404 Å, α = 94.52 °, β = 91.00 °, γ = 97.69 °
Mg ×1 at 0.7202 0.0830 0.4489; neighbours 4 O at 1.98–2.19 Å
As ×1 at 0.2299 0.6457 0.7180; neighbours 3 O at 1.80–1.86 Å
As ×1 at 0.8600 0.3479 0.2838; neighbours 2 O at 1.86–2.04 Å
As ×1 at 0.9196 0.1348 0.8309; neighbours 3 O at 1.81–1.84 Å
As ×1 at 0.1631 0.8265 0.2433; neighbours 3 O at 1.83–1.92 Å
P ×1 at 0.2901 0.2932 0.5953; neighbours 4 O at 1.48–1.61 Å
P ×1 at 0.6238 0.7225 0.3965; neighbours 4 O at 1.47–1.66 Å
P ×1 at 0.7679 0.7865 0.8978; neighbours 4 O at 1.49–1.58 Å
P ×1 at 0.3082 0.1832 0.0950; neighbours 4 O at 1.49–1.58 Å
O ×1 at 0.2402 0.3580 0.4388; neighbours 1 P at 1.48 Å
O ×1 at 0.6487 0.6426 0.5492; neighbours 1 P at 1.49 Å
O ×1 at 0.8257 0.8822 0.0559; neighbours 1 P at 1.49 Å
O ×1 at 0.2426 0.0975 0.9204; neighbours 1 P at 1.58 Å, 1 As at 1.84 Å
O ×1 at 0.2566 0.4276 0.7399; neighbours 1 P at 1.59 Å, 1 As at 1.80 Å
O ×1 at 0.5475 0.6276 0.2421; neighbours 1 P at 1.47 Å
O ×1 at 0.8165 0.9156 0.7652; neighbours 1 P at 1.58 Å, 1 As at 1.81 Å
O ×1 at 0.2833 0.0479 0.2194; neighbours 1 P at 1.56 Å, 1 As at 1.83 Å
O ×1 at 0.0929 0.2968 0.1220; neighbours 1 P at 1.51 Å, 1 As at 1.86 Å
O ×1 at 0.4668 0.7097 0.8821; neighbours 1 P at 1.55 Å, 1 As at 1.80 Å
O ×1 at 0.8966 0.8629 0.3840; neighbours 1 P at 1.66 Å, 1 As at 1.84 Å, 1 Mg at 2.12 Å
O ×1 at 0.5450 0.2177 0.6147; neighbours 1 P at 1.50 Å, 1 Mg at 1.98 Å
O ×1 at 0.9482 0.6467 0.8599; neighbours 1 P at 1.55 Å, 1 As at 1.86 Å
O ×1 at 0.5885 0.2729 0.0992; neighbours 1 P at 1.49 Å, 1 As at 2.04 Å
O ×1 at 0.0481 0.1491 0.6288; neighbours 1 P at 1.61 Å, 1 As at 1.83 Å, 1 Mg at 2.19 Å
O ×1 at 0.4201 0.8636 0.4188; neighbours 1 P at 1.63 Å, 1 As at 1.92 Å, 1 Mg at 2.15 Å
Volume 334.0 Å³ per formula unit, formation energy -1.935 eV/atom